Relaxed crystal structure (calculated, from a machine-learned potential, ±3 kJ/mol per atom)

### Li2VP2O8
Space group Pmc2_1 (No. 26), 26 atoms in the conventional cell
Cell: a = 5.643 Å, b = 4.787 Å, c = 9.723 Å
Li ×2; neighbours 4 O at 1.86–2.02 Å
Li ×2; neighbours 6 O at 1.93–2.21 Å
V ×2; neighbours 6 O at 1.84–2.05 Å
P ×2; neighbours 4 O at 1.52–1.55 Å
P ×2; neighbours 4 O at 1.49–1.59 Å
O ×2; neighbours 1 P at 1.49 Å, 2 Li at 1.90–1.93 Å
O ×4; neighbours 1 P at 1.59 Å, 1 V at 1.84 Å, 1 Li at 2.16 Å
O ×4; neighbours 1 P at 1.55 Å, 2 Li at 2.02–2.21 Å, 1 V at 2.05 Å
O ×2; neighbours 1 P at 1.49 Å, 2 Li at 1.86–1.98 Å
O ×2; neighbours 1 P at 1.53 Å, 1 V at 1.94 Å
O ×2; neighbours 1 P at 1.52 Å, 1 V at 1.93 Å
Volume 131.3 Å³ per formula unit, formation energy -3191 kJ/mol